Crystal structures (computed, from a machine-learned potential, ±5 kJ/mol per atom)

### Li2MnCSO7
Space group P2_1/m (No. 11), 24 atoms in the conventional cell
Cell: a = 4.804 Å, b = 6.388 Å, c = 9.111 Å, β = 97.24 °
Li ×4 at 0.2877 0.5150 0.6660
Mn ×2 at 0.7518 0.7500 0.8637
C ×2 at 0.7774 0.7500 0.5742
S ×2 at 0.7349 0.2500 0.8986
O ×2 at 0.1836 0.2500 0.5608
O ×2 at 0.5310 0.7500 0.6151
O ×2 at 0.9895 0.7500 0.6791
O ×2 at 0.3504 0.7500 0.9527
O ×2 at 0.0453 0.2500 0.9159
O ×4 at 0.6279 0.0647 0.8141
Volume 138.7 Å³ per formula unit, formation energy -2273 kJ/mol

---

### MgCrNbO4
Space group P-1 (No. 2), 7 atoms in the conventional cell
Cell: a = 3.029 Å, b = 5.499 Å, c = 5.759 Å, α = 61.51 °, β = 86.87 °, γ = 87.99 °
Mg ×1 at 0.0000 0.0000 0.0000
Nb ×1 at 0.5000 0.5000 0.0000
Cr ×1 at 0.0000 0.5000 0.5000
O ×2 at 0.4907 0.2898 0.7662
O ×2 at 0.9669 0.2381 0.1863
Volume 84.2 Å³ per formula unit, formation energy -1621 kJ/mol

---

### IrSe3Br9
Space group P2_1/c (No. 14), 52 atoms in the conventional cell
Cell: a = 11.831 Å, b = 9.512 Å, c = 17.973 Å, β = 129.69 °
Ir ×4 at 0.2506 0.2408 0.0035
Se ×4 at 0.2442 0.2569 0.8674
Se ×4 at 0.9948 0.1862 0.9103
Se ×4 at 0.3294 0.0008 0.0397
Br ×4 at 0.2191 0.4985 0.9678
Br ×4 at 0.2203 0.2689 0.1284
Br ×4 at 0.5222 0.2661 0.1294
Br ×4 at 0.2847 0.0291 0.8398
Br ×4 at 0.4624 0.3557 0.9168
Br ×4 at 0.8985 0.1397 0.7508
Br ×4 at 0.8713 0.3915 0.8865
Br ×4 at 0.1169 0.8611 0.9433
Br ×4 at 0.4001 0.9313 0.1884
Volume 389.1 Å³ per formula unit, formation energy -273 kJ/mol

---

### MoRe
Space group Cmmm (No. 65), 4 atoms in the conventional cell
Cell: a = 3.106 Å, b = 4.403 Å, c = 4.412 Å
Re ×2 at 0.5000 0.0000 0.5000
Mo ×2 at 0.0000 0.0000 0.0000
Volume 30.2 Å³ per formula unit, formation energy 20 kJ/mol

---

### Na3MgTi3P5SO24
Space group P1 (No. 1), 111 atoms in the conventional cell
Cell: a = 8.534 Å, b = 8.563 Å, c = 21.588 Å, α = 90.13 °, β = 90.25 °, γ = 119.86 °
Na: neighbours 6 to 8 O at 2.25–3.05 Å
Mg: neighbours 6 O at 1.95–2.12 Å
Ti: neighbours 6 O at 1.82–2.11 Å
P: neighbours 4 O at 1.47–1.59 Å
S: neighbours 4 O at 1.43–1.50 Å
O: neighbours 0 to 1 P at 1.47–1.59 Å, 0 to 1 Mg at 1.95–2.12 Å, 0 to 2 Na at 2.25–3.05 Å, 0 to 1 S at 1.43–1.50 Å, 0 to 1 Ti at 1.82–2.11 Å
Volume 456.1 Å³ per formula unit, formation energy -9613 kJ/mol

---

### NiPdGe
Space group P4/nmm (No. 129), 6 atoms in the conventional cell, origin choice 2
Cell: a = 3.575 Å, c = 6.243 Å
Ni ×2 at 0.7500 0.2500 0.0000
Ge ×2 at 0.7500 0.7500 0.2477
Pd ×2 at 0.7500 0.7500 0.6389
Volume 39.9 Å³ per formula unit, formation energy -147 kJ/mol

---

Crystal structure (±3 kJ/mol per atom)

Li2FeCl4
Space group P1 (No. 1), 70 atoms in the conventional cell
Cell: a = 7.181 Å, b = 7.211 Å, c = 29.975 Å, α = 96.11 °, β = 90.11 °, γ = 119.40 °
Li: neighbours 4 to 6 Cl at 2.24–2.81 Å
Fe: neighbours 6 Cl at 2.41–2.60 Å
Cl: neighbours 1 to 5 Li at 2.24–2.81 Å, 0 to 3 Fe at 2.41–2.60 Å
Volume 134.2 Å³ per formula unit, formation energy -1151 kJ/mol